Crystal structures (calculated, ±0.03 eV per atom)

Pr7O12
Space group R-3 (No. 148), 57 atoms in the conventional cell
Cell: a = 10.213 Å, c = 9.562 Å
Pr ×3 at 0.3333 0.6667 0.6667; neighbours 6 O at 2.19 Å
Pr ×18 at 0.9534 0.7438 0.3489; neighbours 7 O at 2.28–2.61 Å
O ×18 at 0.3733 0.8730 0.5589; neighbours 4 Pr at 2.19–2.61 Å
O ×18 at 0.9652 0.7780 0.6008; neighbours 4 Pr at 2.28–2.43 Å
Volume 287.9 Å³ per formula unit, formation energy -67.62 eV per formula unit
Same arrangement of atoms: Tb7O12

Pr2O3
Space group C2/m (No. 12), 30 atoms in the conventional cell
Cell: a = 14.233 Å, b = 3.702 Å, c = 8.961 Å, β = 99.81 °
Pr ×4 at 0.4659 0.5000 0.6887; neighbours 7 O at 2.28–3.07 Å
Pr ×4 at 0.3109 0.0000 0.3615; neighbours 7 O at 2.33–2.77 Å
Pr ×4 at 0.1351 0.5000 0.9917; neighbours 7 O at 2.33–2.77 Å
O ×4 at 0.1300 0.0000 0.7895; neighbours 5 Pr at 2.36–2.58 Å
O ×4 at 0.1753 0.0000 0.4757; neighbours 4 Pr at 2.28–2.34 Å
O ×4 at 0.4753 0.0000 0.8436; neighbours 4 Pr at 2.30–2.43 Å
O ×4 at 0.3010 0.5000 0.8691; neighbours 5 Pr at 2.33–3.07 Å
O ×2 at 0.0000 0.5000 0.5000; neighbours 6 Pr at 2.61–2.77 Å
Volume 77.5 Å³ per formula unit, formation energy -18.60 eV per formula unit

Pr5O9
Space group P2_1/c (No. 14), 112 atoms in the conventional cell
Cell: a = 6.684 Å, b = 19.281 Å, c = 12.739 Å, β = 100.17 °
Pr ×4 at 0.3684 0.1023 0.6288; neighbours 8 O at 2.36–2.64 Å
Pr ×4 at 0.6184 0.5039 0.3714; neighbours 8 O at 2.36–2.59 Å
Pr ×4 at 0.5966 0.4010 0.8805; neighbours 7 O at 2.17–2.46 Å
Pr ×4 at 0.1204 0.7033 0.8798; neighbours 8 O at 2.33–2.67 Å
Pr ×4 at 0.1368 0.5094 0.8834; neighbours 7 O at 2.21–2.39 Å
Pr ×4 at 0.6150 0.8017 0.8572; neighbours 7 O at 2.30–2.53 Å
Pr ×4 at 0.3401 0.8020 0.1305; neighbours 7 O at 2.15–2.45 Å
Pr ×4 at 0.8769 0.5883 0.6311; neighbours 7 O at 2.20–2.39 Å
Pr ×4 at 0.8741 0.3993 0.6086; neighbours 7 O at 2.21–2.44 Å
Pr ×4 at 0.1235 0.1999 0.3785; neighbours 6 O at 2.16–2.25 Å
O ×4 at 0.3340 0.6036 0.9463; neighbours 4 Pr at 2.17–2.46 Å
O ×4 at 0.4213 0.3905 0.3259; neighbours 4 Pr at 2.20–2.57 Å
O ×4 at 0.4250 0.2894 0.8351; neighbours 4 Pr at 2.19–2.46 Å
O ×4 at 0.4349 0.5027 0.8172; neighbours 4 Pr at 2.30–2.37 Å
O ×4 at 0.3078 0.9938 0.9371; neighbours 4 Pr at 2.21–2.41 Å
O ×4 at 0.8283 0.4855 0.9266; neighbours 4 Pr at 2.25–2.64 Å
O ×4 at 0.0470 0.1000 0.6826; neighbours 4 Pr at 2.21–2.37 Å
O ×4 at 0.2650 0.0963 0.4290; neighbours 4 Pr at 2.25–2.52 Å
O ×4 at 0.9949 0.1983 0.8318; neighbours 4 Pr at 2.18–2.67 Å
O ×4 at 0.0434 0.1871 0.2007; neighbours 4 Pr at 2.23–2.53 Å
O ×4 at 0.5893 0.2980 0.1982; neighbours 4 Pr at 2.15–2.49 Å
O ×4 at 0.2015 0.3935 0.5493; neighbours 4 Pr at 2.29–2.44 Å
O ×4 at 0.8248 0.1904 0.4194; neighbours 4 Pr at 2.16–2.53 Å
O ×4 at 0.3308 0.8026 0.9577; neighbours 4 Pr at 2.19–2.48 Å
O ×4 at 0.8004 0.7118 0.9446; neighbours 4 Pr at 2.23–2.50 Å
O ×4 at 0.8243 0.0942 0.9236; neighbours 4 Pr at 2.23–2.36 Å
O ×4 at 0.6044 0.3954 0.7090; neighbours 4 Pr at 2.20–2.55 Å
O ×4 at 0.0466 0.0148 0.2026; neighbours 4 Pr at 2.24–2.59 Å
Volume 202.0 Å³ per formula unit, formation energy -48.71 eV per formula unit

Pr2O3
Space group Ia-3 (No. 206), 80 atoms in the conventional cell
Cell: a = 11.087 Å
Pr ×24 at 0.2500 0.2211 0.5000; neighbours 6 O at 2.35–2.44 Å
Pr ×8 at 0.0000 0.0000 0.5000; neighbours 6 O at 2.39 Å
O ×48 at 0.8990 0.8606 0.3709; neighbours 4 Pr at 2.35–2.44 Å
Volume 85.2 Å³ per formula unit, formation energy -18.63 eV per formula unit
Same arrangement of atoms: Mg3Bi2, Tm2O3, Ca3N2, U2N3

Pr7O12
Space group P1 (No. 1), 19 atoms in the conventional cell
Cell: a = 6.687 Å, b = 6.700 Å, c = 6.727 Å, α = 99.21 °, β = 99.55 °, γ = 99.04 °
Pr ×1 at 0.0020 0.0012 0.9995; neighbours 6 O at 2.18–2.22 Å
Pr ×1 at 0.8608 0.6975 0.3956; neighbours 7 O at 2.29–2.67 Å
Pr ×1 at 0.6976 0.3959 0.8626; neighbours 7 O at 2.31–2.60 Å
Pr ×1 at 0.3943 0.8595 0.6985; neighbours 7 O at 2.29–2.60 Å
Pr ×1 at 0.1387 0.3027 0.6047; neighbours 7 O at 2.20–2.59 Å
Pr ×1 at 0.3012 0.6041 0.1399; neighbours 7 O at 2.31–2.60 Å
Pr ×1 at 0.6053 0.1388 0.3005; neighbours 7 O at 2.28–2.61 Å
O ×1 at 0.9504 0.0766 0.3179; neighbours 4 Pr at 2.22–2.67 Å
O ×1 at 0.0679 0.3135 0.9332; neighbours 4 Pr at 2.20–2.60 Å
O ×1 at 0.3144 0.9403 0.0650; neighbours 4 Pr at 2.18–2.60 Å
O ×1 at 0.0591 0.9360 0.6846; neighbours 4 Pr at 2.20–2.59 Å
O ×1 at 0.9325 0.6880 0.0605; neighbours 4 Pr at 2.20–2.60 Å
O ×1 at 0.6865 0.0591 0.9336; neighbours 4 Pr at 2.19–2.61 Å
O ×1 at 0.5882 0.4359 0.1792; neighbours 4 Pr at 2.28–2.41 Å
O ×1 at 0.4234 0.1826 0.5836; neighbours 4 Pr at 2.20–2.47 Å
O ×1 at 0.1770 0.5753 0.4361; neighbours 4 Pr at 2.30–2.46 Å
O ×1 at 0.4052 0.5598 0.8203; neighbours 4 Pr at 2.29–2.39 Å
O ×1 at 0.5651 0.8251 0.4160; neighbours 4 Pr at 2.29–2.44 Å
O ×1 at 0.8305 0.4081 0.5685; neighbours 4 Pr at 2.27–2.44 Å
Volume 288.1 Å³ per formula unit, formation energy -67.62 eV per formula unit

ZnPr2PtO6
Space group P2_1/c (No. 14), 20 atoms in the conventional cell
Cell: a = 5.463 Å, b = 5.748 Å, c = 9.487 Å, β = 124.98 °
Pr ×4 at 0.2338 0.4347 0.2504; neighbours 9 O at 2.34–3.24 Å
Zn ×2 at 0.5000 0.0000 0.5000; neighbours 6 O at 2.04–2.11 Å
Pt ×2 at 0.0000 0.0000 0.0000; neighbours 6 O at 2.01–2.03 Å
O ×4 at 0.3474 0.0323 0.2475; neighbours 1 Pt at 2.01 Å, 1 Zn at 2.04 Å, 3 Pr at 2.34–3.24 Å
O ×4 at 0.8641 0.7042 0.0521; neighbours 1 Pt at 2.03 Å, 1 Zn at 2.11 Å, 3 Pr at 2.38–2.72 Å
O ×4 at 0.7491 0.1943 0.0501; neighbours 1 Pt at 2.02 Å, 1 Zn at 2.10 Å, 3 Pr at 2.37–2.72 Å
Volume 122.0 Å³ per formula unit, formation energy -25.00 eV per formula unit

Rb2PrO3
Space group Pnma (No. 62), 24 atoms in the conventional cell
Cell: a = 6.356 Å, b = 11.017 Å, c = 7.158 Å
Rb ×8 at 0.2674 0.9162 0.3890; neighbours 6 O at 2.80–3.12 Å
Pr ×4 at 0.2261 0.7500 0.8461; neighbours 5 O at 2.00–2.24 Å
O ×8 at 0.4868 0.8767 0.7735; neighbours 2 Pr at 2.23 Å, 4 Rb at 2.92–3.12 Å
O ×4 at 0.1400 0.7500 0.1155; neighbours 1 Pr at 2.00 Å, 4 Rb at 2.80–2.99 Å
Volume 125.3 Å³ per formula unit, formation energy -14.04 eV per formula unit

RbPrO2
Space group R-3m (No. 166), 12 atoms in the conventional cell
Cell: a = 3.645 Å, c = 19.400 Å
Rb ×3 at 0.0000 0.0000 0.0000; neighbours 6 O at 2.95 Å
Pr ×3 at 0.6667 0.3333 0.8333; neighbours 6 O at 2.41 Å
O ×6 at 0.3333 0.6667 0.8936; neighbours 3 Pr at 2.41 Å, 3 Rb at 2.95 Å
Volume 74.4 Å³ per formula unit, formation energy -11.58 eV per formula unit
Same arrangement of atoms: RbHoS2, LaTmO2, RbYbO2, RbCeS2